Crystal structures (calculated, machine-learned potential, ±0.05 eV/atom)

### CuSe
Space group P4/nmm (No. 129), 4 atoms in the conventional cell, origin choice 2
Cell: a = 3.746 Å, c = 5.237 Å
Cu ×2 at 0.7500 0.2500 0.0000
Se ×2 at 0.2500 0.2500 0.7075
Volume 36.7 Å³ per formula unit, formation energy -0.104 eV/atom

### Cs2DyAuCl6
Space group Fm-3m (No. 225), 40 atoms in the conventional cell
Cell: a = 10.633 Å
Cs ×8 at 0.7500 0.7500 0.2500
Dy ×4 at 0.0000 0.5000 0.0000
Au ×4 at 0.5000 0.5000 0.0000
Cl ×24 at 0.7457 0.0000 0.0000
Volume 300.6 Å³ per formula unit, formation energy -2.001 eV/atom

### Mg6CuC
Space group Amm2 (No. 38), 16 atoms in the conventional cell
Cell: a = 3.399 Å, b = 8.380 Å, c = 9.960 Å
Mg ×4 at 0.5000 0.6623 0.1340
Mg ×2 at 0.5000 0.5000 0.8799
Mg ×4 at 0.0000 0.7705 0.8924
Mg ×2 at 0.0000 0.5000 0.6262
Cu ×2 at 0.5000 0.5000 0.4169
C ×2 at 0.0000 0.5000 0.0243
Volume 141.8 Å³ per formula unit, formation energy 0.209 eV/atom

### Ni3B7IO13
Space group F-43c (No. 219), 192 atoms in the conventional cell
Cell: a = 11.986 Å
Ni ×24 at 0.0000 0.2500 0.2500
B ×24 at 0.0000 0.7500 0.5000
B ×32 at 0.5799 0.5799 0.0799
I ×8 at 0.7500 0.7500 0.2500
O ×8 at 0.5000 0.0000 0.5000
O ×96 at 0.0981 0.6798 0.5176
Volume 215.2 Å³ per formula unit, formation energy -2.306 eV/atom